# Relaxed crystal structures (calculated, machine-learned potential, ±1.2 kcal/mol per atom)

LiCr2P5O16
Space group Pc (No. 7), 48 atoms in the conventional cell
Cell: a = 4.921 Å, b = 6.568 Å, c = 18.470 Å, β = 90.76 °
Li ×2 at 0.7070 0.9208 0.5206; neighbours 5 O at 2.10–2.45 Å
Cr ×2 at 0.7487 0.6765 0.0922; neighbours 6 O at 1.94–2.00 Å
Cr ×2 at 0.2510 0.6843 0.4091; neighbours 6 O at 1.91–2.03 Å
P ×2 at 0.7712 0.3713 0.4245; neighbours 4 O at 1.50–1.61 Å
P ×2 at 0.7373 0.9687 0.3662; neighbours 4 O at 1.49–1.58 Å
P ×2 at 0.0062 0.7461 0.2506; neighbours 4 O at 1.48–1.59 Å
P ×2 at 0.2639 0.9632 0.1329; neighbours 4 O at 1.49–1.57 Å
P ×2 at 0.2323 0.3678 0.0785; neighbours 4 O at 1.50–1.62 Å
O ×2 at 0.9358 0.4227 0.0684; neighbours 1 P at 1.51 Å, 1 Cr at 1.96 Å
O ×2 at 0.0539 0.8748 0.0830; neighbours 1 P at 1.49 Å, 1 Cr at 2.00 Å, 1 Li at 2.45 Å
O ×2 at 0.9246 0.8692 0.4209; neighbours 1 P at 1.51 Å, 1 Cr at 2.03 Å, 1 Li at 2.17 Å
O ×2 at 0.3504 0.2587 0.0130; neighbours 1 P at 1.53 Å, 1 Cr at 2.01 Å, 1 Li at 2.12 Å
O ×2 at 0.6700 0.7439 0.9906; neighbours 1 P at 1.53 Å, 1 Cr at 1.96 Å, 1 Li at 2.28 Å
O ×2 at 0.0593 0.5575 0.9350; neighbours 1 P at 1.50 Å, 1 Cr at 1.91 Å
O ×2 at 0.5817 0.4693 0.8953; neighbours 1 P at 1.50 Å, 1 Cr at 1.93 Å
O ×2 at 0.4432 0.0674 0.8796; neighbours 1 P at 1.49 Å, 1 Cr at 1.97 Å
O ×2 at 0.7872 0.7977 0.8612; neighbours 2 P at 1.56–1.61 Å
O ×2 at 0.1472 0.3721 0.8078; neighbours 1 P at 1.48 Å, 1 Cr at 1.97 Å
O ×2 at 0.8089 0.0925 0.7860; neighbours 2 P at 1.58 Å
O ×2 at 0.2257 0.1113 0.7132; neighbours 2 P at 1.57–1.59 Å
O ×2 at 0.8505 0.3672 0.6944; neighbours 1 P at 1.48 Å, 1 Cr at 1.97 Å
O ×2 at 0.2248 0.8021 0.6418; neighbours 2 P at 1.56–1.62 Å
O ×2 at 0.4082 0.4654 0.6082; neighbours 1 P at 1.50 Å, 1 Cr at 1.94 Å
O ×2 at 0.5554 0.0663 0.6126; neighbours 1 P at 1.50 Å, 1 Cr at 1.98 Å, 1 Li at 2.10 Å
Volume 298.5 Å³ per formula unit, formation energy -1378 kcal/mol

---

LiVSiO4
Space group Pna2_1 (No. 33), 28 atoms in the conventional cell
Cell: a = 10.303 Å, b = 6.697 Å, c = 4.957 Å
Li ×4 at 0.1507 0.4976 0.7569; neighbours 4 O at 1.96–2.02 Å
V ×4 at 0.3326 0.4917 0.2553; neighbours 4 O at 1.90 Å
Si ×4 at 0.0924 0.2420 0.2504; neighbours 4 O at 1.62 Å
O ×4 at 0.0620 0.7627 0.8143; neighbours 1 Si at 1.62 Å, 1 V at 1.90 Å, 1 Li at 2.02 Å
O ×4 at 0.1203 0.2347 0.9269; neighbours 1 Si at 1.63 Å, 1 V at 1.90 Å, 1 Li at 1.98 Å
O ×4 at 0.1593 0.4435 0.3696; neighbours 1 Si at 1.63 Å, 1 V at 1.90 Å, 1 Li at 1.96 Å
O ×4 at 0.1663 0.0495 0.3808; neighbours 1 Si at 1.63 Å, 1 V at 1.90 Å, 1 Li at 2.01 Å
Volume 85.5 Å³ per formula unit, formation energy -435 kcal/mol

---

Na14Sn8Si11SO48
Space group P1 (No. 1), 246 atoms in the conventional cell
Cell: a = 8.950 Å, b = 15.502 Å, c = 21.925 Å, α = 90.18 °, β = 90.14 °, γ = 90.00 °
Na: neighbours 6 to 8 O at 2.30–3.05 Å
Si: neighbours 4 O at 1.59–1.64 Å
Sn: neighbours 6 O at 1.95–2.35 Å
S: neighbours 4 O at 1.46–1.48 Å
O: neighbours 0 to 1 S at 1.46–1.48 Å, 1 Sn at 1.95–2.35 Å, 0 to 3 Na at 2.30–3.05 Å, 0 to 1 Si at 1.59–1.64 Å
Volume 1013.9 Å³ per formula unit, formation energy -4721 kcal/mol

---

Np2I2O
Space group P-4m2 (No. 115), 5 atoms in the conventional cell
Cell: a = 3.938 Å, c = 9.172 Å
Np ×2 at 0.5000 0.0000 0.6344; neighbours 2 O at 2.32 Å, 4 I at 3.31 Å
I ×2 at 0.5000 0.0000 0.1705; neighbours 4 Np at 3.31 Å
O ×1 at 0.0000 0.0000 0.5000; neighbours 4 Np at 2.32 Å
Volume 142.2 Å³ per formula unit, formation energy -208 kcal/mol
Same arrangement of atoms: U2NI2, Ca2HI2

---

MoW2Se4S2
Space group P3m1 (No. 156), 9 atoms in the conventional cell
Cell: a = 3.233 Å, c = 28.270 Å
Mo ×1 at 0.0000 0.0000 0.1218; neighbours 6 S at 2.42 Å
W ×1 at 0.0000 0.0000 0.5751; neighbours 6 Se at 2.52 Å
W ×1 at 0.3333 0.6667 0.3441; neighbours 6 Se at 2.52 Å
Se ×1 at 0.0000 0.0000 0.4038; neighbours 3 W at 2.52 Å
Se ×1 at 0.3333 0.6667 0.5153; neighbours 3 W at 2.52 Å
Se ×1 at 0.3333 0.6667 0.6347; neighbours 3 W at 2.52 Å
Se ×1 at 0.0000 0.0000 0.2844; neighbours 3 W at 2.52 Å
S ×1 at 0.3333 0.6667 0.0674; neighbours 3 Mo at 2.42 Å
S ×1 at 0.3333 0.6667 0.1761; neighbours 3 Mo at 2.42 Å
Volume 255.9 Å³ per formula unit, formation energy -147 kcal/mol

---

Na2SnSe3
Space group P2_1/c (No. 14), 24 atoms in the conventional cell
Cell: a = 7.196 Å, b = 16.116 Å, c = 6.110 Å, β = 112.54 °
Na ×4 at 0.2363 0.0252 0.3221; neighbours 6 Se at 2.93–3.19 Å
Na ×4 at 0.5446 0.3336 0.5081; neighbours 5 Se at 2.97–3.12 Å
Sn ×4 at 0.0467 0.6657 0.8751; neighbours 4 Se at 2.48–2.57 Å
Se ×4 at 0.4113 0.8554 0.4682; neighbours 1 Sn at 2.49 Å, 5 Na at 3.00–3.11 Å
Se ×4 at 0.1942 0.4470 0.3181; neighbours 1 Sn at 2.48 Å, 4 Na at 2.97–3.19 Å
Se ×4 at 0.9871 0.8182 0.7614; neighbours 2 Sn at 2.55–2.57 Å, 2 Na at 2.93–3.12 Å
Volume 163.6 Å³ per formula unit, formation energy -129 kcal/mol

---

CrMoO4
Space group Cmmm (No. 65), 12 atoms in the conventional cell
Cell: a = 6.427 Å, b = 6.646 Å, c = 2.896 Å
Cr ×2 at 0.0000 0.0000 0.0000; neighbours 6 O at 1.96 Å
Mo ×2 at 0.5000 0.0000 0.5000; neighbours 6 O at 1.90–1.99 Å
O ×4 at 0.2047 0.0000 0.5000; neighbours 1 Mo at 1.90 Å, 2 Cr at 1.96 Å
O ×4 at 0.0000 0.7058 0.0000; neighbours 1 Cr at 1.96 Å, 2 Mo at 1.99 Å
Volume 61.9 Å³ per formula unit, formation energy -294 kcal/mol

---

NdCo2
Space group Fd-3m (No. 227), 24 atoms in the conventional cell, origin choice 2
Cell: a = 7.270 Å
Nd ×8 at 0.8750 0.3750 0.8750; neighbours 12 Co at 3.01 Å, 4 Nd at 3.15 Å
Co ×16 at 0.5000 0.7500 0.2500; neighbours 6 Co at 2.57 Å, 6 Nd at 3.01 Å
Volume 48.0 Å³ per formula unit, formation energy -8 kcal/mol
Same arrangement of atoms: LaRh2, HoMn2, HfW2, LaPt2